Relaxed crystal structures (computed, ±0.03 eV/atom)

### Li7SiPO8
Space group P1 (No. 1), 34 atoms in the conventional cell
Cell: a = 4.990 Å, b = 6.123 Å, c = 10.531 Å, α = 88.62 °, β = 89.41 °, γ = 89.75 °
Li ×1 at 0.1760 0.2447 0.0873
Li ×1 at 0.8045 0.7680 0.9418
Li ×1 at 0.4310 0.0261 0.4628
Li ×1 at 0.1585 0.4873 0.8555
Li ×1 at 0.3204 0.2759 0.5931
Li ×1 at 0.6839 0.7146 0.4357
Li ×1 at 0.5429 0.6696 0.7345
Li ×1 at 0.7904 0.5092 0.1722
Li ×1 at 0.8586 0.4337 0.6663
Li ×1 at 0.3174 0.4827 0.3437
Li ×1 at 0.7426 0.0062 0.1730
Li ×1 at 0.1836 0.0086 0.8398
Li ×1 at 0.1041 0.9327 0.3314
Li ×1 at 0.6903 0.0134 0.6726
Si ×1 at 0.1503 0.7465 0.5994
Si ×1 at 0.8311 0.2456 0.4178
P ×1 at 0.6651 0.2573 0.9208
P ×1 at 0.2910 0.7458 0.0900
O ×1 at 0.2352 0.5236 0.6799
O ×1 at 0.7185 0.4583 0.3416
O ×1 at 0.7541 0.4701 0.8477
O ×1 at 0.1957 0.5372 0.1600
O ×1 at 0.7363 0.0170 0.3520
O ×1 at 0.2967 0.9486 0.6704
O ×1 at 0.1724 0.9470 0.1551
O ×1 at 0.7813 0.0588 0.8500
O ×1 at 0.6956 0.2419 0.5598
O ×1 at 0.2652 0.7447 0.4543
O ×1 at 0.1945 0.7456 0.9506
O ×1 at 0.7750 0.2597 0.0557
O ×1 at 0.3578 0.2460 0.9230
O ×1 at 0.5993 0.7567 0.0911
O ×1 at 0.8239 0.7455 0.6104
O ×1 at 0.1569 0.2315 0.4246
Volume 160.8 Å³ per formula unit, formation energy -2.661 eV/atom

### Li10SiP2O12
Space group P1 (No. 1), 50 atoms in the conventional cell
Cell: a = 6.568 Å, b = 7.100 Å, c = 10.269 Å, α = 90.50 °, β = 90.51 °, γ = 90.13 °
Li ×1 at 0.9996 0.5466 0.0631
Li ×1 at 0.2067 0.6335 0.5742
Li ×1 at 0.5014 0.9307 0.4342
Li ×1 at 0.5156 0.0573 0.9406
Li ×1 at 0.7286 0.2592 0.8191
Li ×1 at 0.4787 0.5547 0.7577
Li ×1 at 0.7881 0.8374 0.2438
Li ×1 at 0.9725 0.9060 0.7526
Li ×1 at 0.2217 0.2387 0.6689
Li ×1 at 0.5251 0.5317 0.2543
Li ×1 at 0.7606 0.2985 0.5756
Li ×1 at 0.2329 0.2499 0.1714
Li ×1 at 0.7405 0.8040 0.9512
Li ×1 at 0.2162 0.2026 0.9251
Li ×1 at 0.2165 0.7663 0.2978
Li ×1 at 0.8263 0.2437 0.0745
Li ×1 at 0.2397 0.8141 0.9390
Li ×1 at 0.7478 0.6462 0.5735
Li ×1 at 0.2970 0.2203 0.4175
Li ×1 at 0.7374 0.2058 0.3253
Si ×1 at 0.9859 0.5034 0.8069
Si ×1 at 0.4800 0.9954 0.1719
P ×1 at 0.9880 0.9708 0.4963
P ×1 at 0.4885 0.4912 0.0082
P ×1 at 0.9810 0.4753 0.3312
P ×1 at 0.4865 0.9757 0.6942
O ×1 at 0.9907 0.1450 0.5852
O ×1 at 0.9782 0.7957 0.5826
O ×1 at 0.6789 0.4862 0.0945
O ×1 at 0.2990 0.4822 0.0937
O ×1 at 0.4868 0.6722 0.9272
O ×1 at 0.4890 0.3206 0.9134
O ×1 at 0.7992 0.9764 0.4074
O ×1 at 0.1835 0.9651 0.4167
O ×1 at 0.9713 0.3286 0.9125
O ×1 at 0.9855 0.7019 0.8906
O ×1 at 0.7855 0.4616 0.4148
O ×1 at 0.1806 0.4807 0.4113
O ×1 at 0.4860 0.7872 0.6188
O ×1 at 0.4869 0.1411 0.5965
O ×1 at 0.6933 0.0001 0.0897
O ×1 at 0.2936 0.0193 0.0671
O ×1 at 0.9767 0.6517 0.2466
O ×1 at 0.9791 0.2988 0.2423
O ×1 at 0.1929 0.4846 0.7232
O ×1 at 0.7783 0.4778 0.7165
O ×1 at 0.4686 0.1759 0.2724
O ×1 at 0.4861 0.8040 0.2582
O ×1 at 0.2958 0.9994 0.7815
O ×1 at 0.6745 0.9920 0.7860
Volume 239.4 Å³ per formula unit, formation energy -2.626 eV/atom

### Li4V2SiP2O12
Space group P1 (No. 1), 84 atoms in the conventional cell
Cell: a = 8.329 Å, b = 8.473 Å, c = 14.762 Å, α = 74.20 °, β = 74.09 °, γ = 61.35 °
Li: neighbours 3 to 6 O at 1.88–2.46 Å
V: neighbours 6 O at 1.88–2.14 Å
Si: neighbours 4 O at 1.60–1.65 Å
P: neighbours 4 O at 1.50–1.56 Å
O: neighbours 0 to 1 P at 1.50–1.56 Å, 1 V at 1.88–2.14 Å, 0 to 3 Li at 1.88–2.46 Å, 0 to 1 Si at 1.60–1.65 Å
Volume 216.7 Å³ per formula unit, formation energy -2.660 eV/atom

### Li4V2SiP2O12
Space group C2 (No. 5), 84 atoms in the conventional cell
Cell: a = 14.102 Å, b = 8.874 Å, c = 8.340 Å, β = 121.28 °
Li ×4 at 0.2897 0.5458 0.5966
Li ×4 at 0.2873 0.4550 0.1014
Li ×4 at 0.7519 0.7506 0.7426
Li ×2 at 0.0000 0.6575 0.0000
Li ×2 at 0.0000 0.3414 0.5000
V ×4 at 0.1100 0.7513 0.3919
V ×4 at 0.1066 0.2527 0.8899
Si ×4 at 0.1483 0.3994 0.2964
P ×2 at 0.0000 0.9535 0.0000
P ×4 at 0.1517 0.5994 0.7967
P ×2 at 0.0000 0.0451 0.5000
O ×4 at 0.4347 0.5485 0.0603
O ×4 at 0.4391 0.4482 0.5679
O ×4 at 0.2426 0.3360 0.5023
O ×4 at 0.1656 0.5819 0.3145
O ×4 at 0.0337 0.3399 0.2713
O ×4 at 0.1621 0.3575 0.1212
O ×4 at 0.0855 0.8459 0.1523
O ×4 at 0.2361 0.6632 0.9936
O ×4 at 0.1692 0.4268 0.8106
O ×4 at 0.0383 0.6508 0.7558
O ×4 at 0.1732 0.6498 0.6444
O ×4 at 0.0892 0.1486 0.6539
Volume 223.0 Å³ per formula unit, formation energy -2.637 eV/atom

### Li4V2SiP2O12
Space group P1 (No. 1), 84 atoms in the conventional cell
Cell: a = 8.275 Å, b = 8.308 Å, c = 15.628 Å, α = 90.16 °, β = 105.25 °, γ = 119.64 °
Li: neighbours 4 to 5 O at 1.85–2.41 Å
V: neighbours 6 O at 1.90–2.16 Å
Si: neighbours 4 O at 1.61–1.64 Å
P: neighbours 4 O at 1.50–1.56 Å
O: neighbours 0 to 1 P at 1.50–1.56 Å, 0 to 2 Li at 1.85–2.41 Å, 1 V at 1.90–2.16 Å, 0 to 1 Si at 1.61–1.64 Å
Volume 222.4 Å³ per formula unit, formation energy -2.673 eV/atom

### Li4V2SiP2O12
Space group P1 (No. 1), 84 atoms in the conventional cell
Cell: a = 8.291 Å, b = 8.860 Å, c = 12.217 Å, α = 84.77 °, β = 89.56 °, γ = 89.83 °
Li: neighbours 3 to 5 O at 1.86–2.47 Å
V: neighbours 6 O at 1.88–2.13 Å
Si: neighbours 4 O at 1.61–1.65 Å
P: neighbours 4 O at 1.51–1.57 Å
O: neighbours 0 to 1 P at 1.51–1.57 Å, 0 to 2 Li at 1.86–2.47 Å, 1 V at 1.88–2.13 Å, 0 to 1 Si at 1.61–1.65 Å
Volume 223.4 Å³ per formula unit, formation energy -2.670 eV/atom

* * *

### LiSmP4O12
Space group C2/c (No. 15), 72 atoms in the conventional cell
Cell: a = 16.296 Å, b = 7.005 Å, c = 9.655 Å, β = 126.15 °
Li ×4 at 0.5000 0.2965 0.2500
Sm ×4 at 0.5000 0.2013 0.7500
P ×8 at 0.6382 0.5562 0.6628
P ×8 at 0.6481 0.1556 0.5965
O ×8 at 0.6146 0.7212 0.5488
O ×8 at 0.6592 0.3805 0.5846
O ×8 at 0.5724 0.0933 0.4162
O ×8 at 0.6303 0.1154 0.7273
O ×8 at 0.5645 0.5045 0.7011
O ×8 at 0.7440 0.5834 0.8453
Volume 222.5 Å³ per formula unit, formation energy -2.786 eV/atom

### Li2SnP2O7
Space group P2_1/c (No. 14), 48 atoms in the conventional cell
Cell: a = 9.146 Å, b = 4.905 Å, c = 15.416 Å, β = 120.67 °
Li ×4 at 0.9951 0.7022 0.4299
Li ×4 at 0.4108 0.1681 0.2745
Sn ×4 at 0.7039 0.7402 0.4871
P ×4 at 0.2929 0.7534 0.3728
P ×4 at 0.7916 0.1904 0.3317
O ×4 at 0.2015 0.8698 0.4246
O ×4 at 0.3366 0.4535 0.3967
O ×4 at 0.9410 0.3060 0.4267
O ×4 at 0.7872 0.8823 0.3312
O ×4 at 0.4504 0.9223 0.3989
O ×4 at 0.1664 0.7854 0.2555
O ×4 at 0.6234 0.3204 0.3033
Volume 148.7 Å³ per formula unit, formation energy -2.404 eV/atom

### Li2SnP2O7
Space group Cc (No. 9), 48 atoms in the conventional cell
Cell: a = 15.180 Å, b = 5.117 Å, c = 9.228 Å, β = 117.73 °
Li ×4 at 0.6971 0.1445 0.5696
Li ×4 at 0.8060 0.6892 0.9451
Sn ×4 at 0.4828 0.1323 0.4372
P ×4 at 0.6100 0.3319 0.8291
P ×4 at 0.3936 0.3182 0.6789
O ×4 at 0.6776 0.5575 0.9129
O ×4 at 0.6021 0.1341 0.9469
O ×4 at 0.6259 0.1997 0.6954
O ×4 at 0.4991 0.4585 0.7313
O ×4 at 0.8900 0.7315 0.8346
O ×4 at 0.3983 0.0763 0.5851
O ×4 at 0.3174 0.5193 0.5839
Volume 158.6 Å³ per formula unit, formation energy -2.390 eV/atom

### LiSn2P3O12
Space group Pna2_1 (No. 33), 72 atoms in the conventional cell
Cell: a = 8.684 Å, b = 8.638 Å, c = 12.059 Å
Li ×4 at 0.7796 0.5337 0.1774
Sn ×4 at 0.0274 0.5033 0.8838
Sn ×4 at 0.4543 0.4946 0.1188
P ×4 at 0.2520 0.7093 0.4998
P ×4 at 0.3897 0.6421 0.8524
P ×4 at 0.1041 0.6503 0.1469
O ×4 at 0.6432 0.7043 0.5777
O ×4 at 0.8602 0.6853 0.4379
O ×4 at 0.8936 0.6821 0.8406
O ×4 at 0.6025 0.6727 0.1581
O ×4 at 0.4181 0.5929 0.9711
O ×4 at 0.0546 0.6041 0.0313
O ×4 at 0.2275 0.5860 0.8163
O ×4 at 0.2649 0.5975 0.1770
O ×4 at 0.5096 0.5694 0.7765
O ×4 at 0.9827 0.5808 0.2255
O ×4 at 0.1638 0.6139 0.4155
O ×4 at 0.3381 0.5958 0.5764
Volume 226.1 Å³ per formula unit, formation energy -2.382 eV/atom